Crystal structure (computed, from a machine-learned potential, ±5 kJ/mol per atom)

ZrCuSiP
Space group P4/nmm (No. 129), 8 atoms in the conventional cell, origin choice 2
Cell: a = 3.569 Å, c = 9.444 Å
Zr ×2 at 0.7500 0.7500 0.7713; neighbours 4 P at 2.69 Å, 4 Si at 2.80 Å, 4 Cu at 3.12 Å, 4 Zr at 3.57 Å
Cu ×2 at 0.2500 0.7500 0.5000; neighbours 4 P at 2.42 Å, 4 Cu at 2.52 Å, 4 Zr at 3.12 Å
Si ×2 at 0.2500 0.7500 0.0000; neighbours 4 Si at 2.52 Å, 4 Zr at 2.80 Å
P ×2 at 0.7500 0.7500 0.3267; neighbours 4 Cu at 2.42 Å, 4 Zr at 2.69 Å
Volume 60.1 Å³ per formula unit, formation energy -305 kJ/mol
Same arrangement of atoms: HfCuGeAs, ZrCuGeAs, ZrCuSiAs

* * *

Crystal structures (±1.5 kcal/mol per atom)

Zr2CuSiP2
Space group P2/m (No. 10), 6 atoms in the conventional cell
Cell: a = 3.437 Å, b = 3.598 Å, c = 8.139 Å, β = 95.78 °
Zr ×2 at 0.9220 0.0000 0.6968; neighbours 4 P at 2.65 Å, 4 Si at 2.73–3.22 Å, 2 Cu at 2.99–3.01 Å, 6 Zr at 3.30–4.10 Å
Cu ×1 at 0.5000 0.0000 0.0000; neighbours 4 P at 2.36 Å, 4 Zr at 2.99–3.01 Å
Si ×1 at 0.5000 0.5000 0.5000; neighbours 2 P at 2.56 Å, 8 Zr at 2.73–3.22 Å
P ×2 at 0.5506 0.5000 0.1888; neighbours 2 Cu at 2.36 Å, 1 Si at 2.56 Å, 4 Zr at 2.65 Å
Volume 100.1 Å³ per formula unit, formation energy -95 kcal/mol

---

Sr2Cu6P5
Space group I4/mmm (No. 139), 26 atoms in the conventional cell
Cell: a = 4.094 Å, c = 24.496 Å
Sr ×4 at 0.0000 0.0000 0.6488; neighbours 10 P at 3.09–3.76 Å, 8 Cu at 3.13–3.22 Å, 4 Sr at 4.09 Å
Cu ×8 at 0.0000 0.5000 0.9478; neighbours 4 P at 2.41 Å, 5 Cu at 2.56–2.90 Å, 2 Sr at 3.13 Å
Cu ×4 at 0.5000 0.0000 0.7500; neighbours 4 P at 2.41 Å, 4 Cu at 2.90 Å, 4 Sr at 3.22 Å
P ×2 at 0.5000 0.5000 0.0000; neighbours 8 Cu at 2.41 Å, 2 Sr at 3.64 Å
P ×4 at 0.0000 0.0000 0.8955; neighbours 1 P at 2.29 Å, 4 Cu at 2.41 Å, 4 Sr at 3.09 Å
P ×4 at 0.0000 0.0000 0.8022; neighbours 1 P at 2.29 Å, 4 Cu at 2.41 Å, 5 Sr at 3.13–3.76 Å
Volume 205.3 Å³ per formula unit, formation energy -159 kcal/mol
Same arrangement of atoms: Eu2Cu6P5

---

SrCuP
Space group P6_3/mmc (No. 194), 6 atoms in the conventional cell
Cell: a = 4.131 Å, c = 8.315 Å
Sr ×2 at 0.0000 0.0000 0.0000; neighbours 6 Cu at 3.16 Å, 6 P at 3.16 Å, 8 Sr at 4.13–4.16 Å
Cu ×2 at 0.6667 0.3333 0.2500; neighbours 3 P at 2.39 Å, 6 Sr at 3.16 Å
P ×2 at 0.6667 0.3333 0.7500; neighbours 3 Cu at 2.39 Å, 6 Sr at 3.16 Å
Volume 61.5 Å³ per formula unit, formation energy -66 kcal/mol
Same arrangement of atoms: LaNiSb, SrAuP, EuAuP, BaZnPb

---

TiCu2P
Space group I4_1/amd (No. 141), 32 atoms in the conventional cell, origin choice 2
Cell: a = 3.502 Å, c = 33.383 Å
Ti ×8 at 0.0000 0.7500 0.4029; neighbours 5 P at 2.48–2.55 Å, 4 Cu at 2.85–2.91 Å, 8 Ti at 3.10–3.50 Å
Cu ×8 at 0.5000 0.2500 0.5296; neighbours 2 P at 2.39 Å, 8 Cu at 2.48–2.64 Å, 2 Ti at 2.85 Å
Cu ×8 at 0.5000 0.7500 0.7774; neighbours 2 P at 2.44 Å, 8 Cu at 2.48–2.59 Å, 2 Ti at 2.91 Å
P ×8 at 0.5000 0.2500 0.4214; neighbours 4 Cu at 2.39–2.44 Å, 5 Ti at 2.48–2.55 Å
Volume 51.2 Å³ per formula unit, formation energy -56 kcal/mol

---

Ti27CuP16
Space group Cm (No. 8), 88 atoms in the conventional cell
Cell: a = 14.445 Å, b = 3.393 Å, c = 27.160 Å, β = 104.46 °
Ti ×2 at 0.9982 0.0000 0.6689; neighbours 5 P at 2.46–2.53 Å, 10 Ti at 2.79–3.40 Å
Ti ×2 at 0.9975 0.0000 0.1679; neighbours 5 P at 2.45–2.52 Å, 10 Ti at 2.80–3.39 Å
Ti ×2 at 0.0019 0.0000 0.8312; neighbours 5 P at 2.42–2.56 Å, 9 Ti at 2.76–3.39 Å, 1 Cu at 2.95 Å
Ti ×2 at 0.0025 0.0000 0.3322; neighbours 5 P at 2.46–2.52 Å, 10 Ti at 2.80–3.39 Å
Ti ×2 at 0.1603 0.5000 0.9827; neighbours 5 P at 2.54–2.72 Å, 11 Ti at 3.01–3.49 Å
Ti ×2 at 0.1609 0.5000 0.4844; neighbours 5 P at 2.52–2.77 Å, 11 Ti at 3.00–3.40 Å
Ti ×2 at 0.8394 0.5000 0.5169; neighbours 5 P at 2.52–2.77 Å, 11 Ti at 3.00–3.40 Å
Ti ×2 at 0.8389 0.5000 0.0168; neighbours 5 P at 2.50–2.75 Å, 11 Ti at 3.00–3.39 Å
Ti ×2 at 0.3216 0.5000 0.7313; neighbours 5 P at 2.55–2.69 Å, 11 Ti at 2.93–3.40 Å, 1 Cu at 3.03 Å
Ti ×2 at 0.8214 0.0000 0.2291; neighbours 5 P at 2.54–2.71 Å, 12 Ti at 2.92–3.39 Å
Ti ×2 at 0.1780 0.0000 0.7701; neighbours 5 P at 2.53–2.72 Å, 2 Cu at 2.83 Å, 10 Ti at 2.99–3.39 Å
Ti ×2 at 0.6784 0.5000 0.2709; neighbours 5 P at 2.54–2.71 Å, 12 Ti at 2.92–3.39 Å
Ti ×2 at 0.2947 0.5000 0.6038; neighbours 5 P at 2.39–2.56 Å, 10 Ti at 2.78–3.39 Å
Ti ×2 at 0.7937 0.0000 0.1025; neighbours 5 P at 2.40–2.55 Å, 10 Ti at 2.78–3.39 Å
Ti ×2 at 0.2084 0.0000 0.8961; neighbours 5 P at 2.44–2.51 Å, 2 Cu at 2.84 Å, 8 Ti at 3.02–3.39 Å
Ti ×2 at 0.7059 0.5000 0.3974; neighbours 5 P at 2.39–2.55 Å, 10 Ti at 2.79–3.39 Å
Ti ×2 at 0.4984 0.5000 0.9986; neighbours 4 P at 2.43–2.65 Å, 10 Ti at 2.86–3.39 Å
Ti ×2 at 0.0002 0.0000 0.5006; neighbours 4 P at 2.42–2.64 Å, 10 Ti at 2.85–3.39 Å
Ti ×2 at 0.0710 0.5000 0.5858; neighbours 5 P at 2.52–2.98 Å, 11 Ti at 2.82–3.40 Å
Ti ×2 at 0.5706 0.0000 0.0843; neighbours 5 P at 2.51–3.00 Å, 11 Ti at 2.82–3.39 Å
Ti ×2 at 0.4227 0.0000 0.9113; neighbours 5 P at 2.56–2.84 Å, 2 Cu at 2.82 Å, 9 Ti at 2.90–3.49 Å
Ti ×2 at 0.9294 0.5000 0.4154; neighbours 5 P at 2.52–3.00 Å, 11 Ti at 2.82–3.40 Å
Ti ×2 at 0.0024 0.5000 0.7511; neighbours 4 P at 2.48–2.63 Å, 10 Ti at 2.76–3.39 Å
Ti ×2 at 0.9999 0.5000 0.2500; neighbours 4 P at 2.48–2.59 Å, 10 Ti at 2.80–3.39 Å
Ti ×2 at 0.8038 0.0000 0.3466; neighbours 4 P at 2.44–2.65 Å, 10 Ti at 2.79–3.39 Å
Ti ×2 at 0.1970 0.0000 0.6543; neighbours 4 P at 2.43–2.64 Å, 10 Ti at 2.78–3.39 Å
Ti ×2 at 0.6960 0.5000 0.1533; neighbours 4 P at 2.44–2.65 Å, 10 Ti at 2.78–3.39 Å
Cu ×2 at 0.3028 0.5000 0.8401; neighbours 4 P at 2.31–2.85 Å, 8 Ti at 2.82–3.03 Å
P ×2 at 0.1338 0.5000 0.8300; neighbours 1 Cu at 2.39 Å, 7 Ti at 2.48–2.56 Å
P ×2 at 0.1296 0.5000 0.3293; neighbours 8 Ti at 2.44–2.55 Å
P ×2 at 0.8712 0.5000 0.6724; neighbours 8 Ti at 2.44–2.56 Å
P ×2 at 0.8702 0.5000 0.1706; neighbours 8 Ti at 2.44–2.55 Å
P ×2 at 0.3207 0.5000 0.9472; neighbours 8 Ti at 2.50–2.72 Å, 1 Cu at 2.85 Å
P ×2 at 0.8216 0.0000 0.4459; neighbours 9 Ti at 2.51–2.77 Å
P ×2 at 0.1788 0.0000 0.5553; neighbours 9 Ti at 2.51–2.77 Å
P ×2 at 0.6779 0.5000 0.0538; neighbours 9 Ti at 2.52–2.75 Å
P ×2 at 0.9389 0.0000 0.5759; neighbours 7 Ti at 2.39–2.52 Å
P ×2 at 0.9392 0.0000 0.0751; neighbours 7 Ti at 2.40–2.52 Å
P ×2 at 0.0595 0.0000 0.9230; neighbours 7 Ti at 2.42–2.56 Å
P ×2 at 0.0614 0.0000 0.4253; neighbours 7 Ti at 2.39–2.52 Å
P ×2 at 0.1296 0.5000 0.6993; neighbours 9 Ti at 2.43–2.98 Å
P ×2 at 0.6283 0.0000 0.1985; neighbours 9 Ti at 2.44–3.00 Å
P ×2 at 0.3717 0.0000 0.8035; neighbours 2 Cu at 2.31 Å, 7 Ti at 2.51–2.84 Å
P ×2 at 0.8717 0.5000 0.3015; neighbours 9 Ti at 2.44–3.00 Å
Volume 644.6 Å³ per formula unit, formation energy -1172 kcal/mol

---

Ti11CuP8
Space group Pbam (No. 55), 40 atoms in the conventional cell
Cell: a = 9.362 Å, b = 18.449 Å, c = 3.420 Å
Ti ×4 at 0.2686 0.8023 0.5000; neighbours 5 P at 2.46–2.50 Å, 10 Ti at 3.04–3.42 Å
Ti ×4 at 0.1872 0.9320 0.0000; neighbours 5 P at 2.43–2.56 Å, 2 Cu at 2.75 Å, 8 Ti at 2.90–3.43 Å
Ti ×4 at 0.3537 0.5876 0.0000; neighbours 5 P at 2.42–2.55 Å, 2 Cu at 2.72 Å, 8 Ti at 2.90–3.68 Å
Ti ×4 at 0.0998 0.6436 0.5000; neighbours 5 P at 2.45–2.49 Å, 10 Ti at 3.02–3.42 Å
Ti ×4 at 0.0070 0.7700 0.0000; neighbours 5 P at 2.48–2.69 Å, 10 Ti at 2.99–3.43 Å
Ti ×2 at 0.0000 0.5000 0.0000; neighbours 6 P at 2.56–2.60 Å, 10 Ti at 3.19–3.68 Å
Cu ×2 at 0.0000 0.0000 0.5000; neighbours 4 P at 2.45–2.78 Å, 8 Ti at 2.72–2.75 Å
P ×4 at 0.2457 0.7068 0.0000; neighbours 7 Ti at 2.42–2.52 Å
P ×4 at 0.0370 0.8684 0.5000; neighbours 1 Cu at 2.45 Å, 7 Ti at 2.49–2.55 Å
P ×4 at 0.2057 0.5196 0.5000; neighbours 7 Ti at 2.49–2.60 Å, 1 Cu at 2.78 Å
P ×4 at 0.4139 0.8681 0.0000; neighbours 7 Ti at 2.43–2.69 Å
Volume 295.4 Å³ per formula unit, formation energy -536 kcal/mol

---

UCu2P2
Space group P-3m1 (No. 164), 5 atoms in the conventional cell
Cell: a = 3.914 Å, c = 6.344 Å
U ×1 at 0.0000 0.0000 0.5000; neighbours 6 P at 2.78 Å, 6 Cu at 3.25 Å, 6 U at 3.91 Å
Cu ×2 at 0.6667 0.3333 0.8679; neighbours 4 P at 2.37–2.39 Å, 3 Cu at 2.81 Å, 3 U at 3.25 Å
P ×2 at 0.6667 0.3333 0.2448; neighbours 4 Cu at 2.37–2.39 Å, 3 U at 2.78 Å
Volume 84.1 Å³ per formula unit, formation energy -83 kcal/mol
Same arrangement of atoms: CaZn2As2, BaMg2Bi2, HfCu2P2, CaCd2As2

---

UCuP2
Space group I4/mmm (No. 139), 16 atoms in the conventional cell
Cell: a = 3.758 Å, c = 18.749 Å
U ×4 at 0.5000 0.5000 0.3901; neighbours 8 P at 2.79–2.88 Å, 4 Cu at 3.23 Å, 5 U at 3.76–4.12 Å
Cu ×4 at 0.0000 0.5000 0.2500; neighbours 4 P at 2.42 Å, 4 Cu at 2.66 Å, 4 U at 3.23 Å
P ×4 at 0.5000 0.0000 0.0000; neighbours 4 U at 2.79 Å
P ×4 at 0.5000 0.5000 0.1690; neighbours 4 Cu at 2.42 Å, 4 U at 2.88 Å
Volume 66.2 Å³ per formula unit, formation energy -77 kcal/mol